# Crystal structure (calculated, ±0.7 kcal/mol per atom)

### MgIn2Nb2O8
Space group P1 (No. 1), 13 atoms in the conventional cell
Cell: a = 5.210 Å, b = 5.306 Å, c = 6.606 Å, α = 89.95 °, β = 84.42 °, γ = 81.28 °
Mg ×1 at 0.6728 0.0223 0.6323; neighbours 4 O at 1.98–2.09 Å
Nb ×1 at 0.0321 0.2537 0.8716; neighbours 6 O at 1.83–2.15 Å
Nb ×1 at 0.9738 0.7728 0.1634; neighbours 6 O at 1.86–2.11 Å
In ×1 at 0.4487 0.3000 0.2076; neighbours 5 O at 2.13–2.21 Å
In ×1 at 0.4230 0.6145 0.6725; neighbours 4 O at 2.20–2.60 Å
O ×1 at 0.1700 0.5968 0.3531; neighbours 1 Nb at 1.86 Å, 2 In at 2.13–2.60 Å
O ×1 at 0.7079 0.9960 0.3244; neighbours 1 Nb at 1.92 Å, 1 Mg at 2.03 Å, 1 In at 2.14 Å
O ×1 at 0.7997 0.3467 0.6834; neighbours 1 Nb at 1.83 Å, 1 Mg at 1.98 Å, 1 In at 2.25 Å
O ×1 at 0.3137 0.2118 0.6674; neighbours 1 Nb at 1.88 Å, 1 Mg at 1.98 Å, 1 In at 2.29 Å
O ×1 at 0.2411 0.5169 0.9718; neighbours 2 Nb at 2.04–2.11 Å, 2 In at 2.20 Å
O ×1 at 0.8735 0.9335 0.8879; neighbours 2 Nb at 2.00–2.09 Å, 1 Mg at 2.09 Å
O ×1 at 0.7767 0.4787 0.0999; neighbours 2 Nb at 2.06–2.15 Å, 1 In at 2.14 Å
O ×1 at 0.2045 0.0436 0.1104; neighbours 2 Nb at 2.02–2.12 Å, 1 In at 2.14 Å
Volume 179.6 Å³ per formula unit, formation energy -692 kcal/mol